## Crystal structures (calculated, ±3 kJ/mol per atom)

BaEr2F8
Space group C2/m (No. 12), 22 atoms in the conventional cell
Cell: a = 6.929 Å, b = 10.425 Å, c = 4.241 Å, β = 99.81 °
Ba ×2 at 0.0000 0.0000 0.0000
Er ×4 at 0.5000 0.1761 0.5000
F ×4 at 0.5000 0.7593 0.0000
F ×4 at 0.3917 0.0000 0.2234
F ×8 at 0.8126 0.1403 0.4367
Volume 151.0 Å³ per formula unit, formation energy -4664 kJ/mol

---

BaErFe4O7
Space group F-43m (No. 216), 52 atoms in the conventional cell
Cell: a = 8.956 Å
Ba ×4 at 0.7500 0.2500 0.7500
Er ×4 at 0.5000 0.0000 0.5000
Fe ×16 at 0.8802 0.8802 0.6198
O ×24 at 0.0000 0.0000 0.7527
O ×4 at 0.2500 0.7500 0.2500
Volume 179.6 Å³ per formula unit, formation energy -2748 kJ/mol

---

Ba2ErGaSe5
Space group P-1 (No. 2), 18 atoms in the conventional cell
Cell: a = 7.260 Å, b = 8.613 Å, c = 9.344 Å, α = 103.48 °, β = 103.13 °, γ = 107.40 °
Ba ×2 at 0.6330 0.9778 0.2886
Ba ×2 at 0.3444 0.5115 0.7086
Er ×2 at 0.9982 0.7319 0.9984
Ga ×2 at 0.8060 0.8715 0.6863
Se ×2 at 0.9883 0.6813 0.6855
Se ×2 at 0.9847 0.1552 0.6874
Se ×2 at 0.7145 0.9098 0.9289
Se ×2 at 0.7061 0.4113 0.9445
Se ×2 at 0.4870 0.7408 0.4916
Volume 256.9 Å³ per formula unit, formation energy -1693 kJ/mol

---

Ba2ErGaTe5
Space group Cmc2_1 (No. 36), 36 atoms in the conventional cell
Cell: a = 4.430 Å, b = 19.981 Å, c = 14.016 Å
Ba ×4 at 0.0000 0.8721 0.1809
Ba ×4 at 0.0000 0.8791 0.8177
Er ×4 at 0.0000 0.7951 0.4808
Ga ×4 at 0.0000 0.5594 0.0752
Te ×4 at 0.0000 0.6478 0.4979
Te ×4 at 0.0000 0.7043 0.8369
Te ×4 at 0.0000 0.6878 0.1339
Te ×4 at 0.5000 0.9983 0.2362
Te ×4 at 0.0000 0.9540 0.4658
Volume 310.2 Å³ per formula unit, formation energy -1346 kJ/mol

---

Ba2ErInSe5
Space group Cmc2_1 (No. 36), 36 atoms in the conventional cell
Cell: a = 4.240 Å, b = 18.682 Å, c = 13.228 Å
Ba ×4 at 0.0000 0.1325 0.1868
Ba ×4 at 0.0000 0.1173 0.8184
Er ×4 at 0.0000 0.2108 0.4823
In ×4 at 0.0000 0.4473 0.0626
Se ×4 at 0.0000 0.3564 0.4999
Se ×4 at 0.0000 0.2910 0.8432
Se ×4 at 0.0000 0.3123 0.1301
Se ×4 at 0.5000 0.0047 0.2341
Se ×4 at 0.0000 0.0513 0.4488
Volume 262.0 Å³ per formula unit, formation energy -1676 kJ/mol

---

Ba2MgErNbO6
Space group P1 (No. 1), 11 atoms in the conventional cell
Cell: a = 5.755 Å, b = 5.843 Å, c = 6.382 Å, α = 64.49 °, β = 89.25 °, γ = 61.03 °
Ba ×1 at 0.0068 0.7247 0.6408
Ba ×1 at 0.2505 0.2498 0.3543
Er ×1 at 0.8038 0.1362 0.0147
Mg ×1 at 0.4244 0.8748 0.9421
Nb ×1 at 0.6200 0.4970 0.4804
O ×1 at 0.0340 0.2158 0.7300
O ×1 at 0.5118 0.6484 0.7441
O ×1 at 0.7573 0.2917 0.2762
O ×1 at 0.2244 0.7659 0.2236
O ×1 at 0.6481 0.8525 0.2390
O ×1 at 0.5834 0.1285 0.7298
Volume 164.2 Å³ per formula unit, formation energy -3160 kJ/mol